Crystal structures (calculated, ±1.2 kcal/mol per atom)

### LiVF3
Space group Pbca (No. 61), 80 atoms in the conventional cell
Cell: a = 5.553 Å, b = 18.653 Å, c = 9.146 Å
Li ×8 at 0.1714 0.4608 0.8300; neighbours 4 F at 1.82–1.95 Å
Li ×8 at 0.9473 0.2768 0.8272; neighbours 4 F at 1.77–1.94 Å
V ×8 at 0.1753 0.3794 0.5195; neighbours 6 F at 2.03–2.18 Å
V ×8 at 0.1667 0.3806 0.1575; neighbours 6 F at 2.02–2.14 Å
F ×8 at 0.3476 0.4436 0.6659; neighbours 2 Li at 1.82 Å, 1 V at 2.03 Å
F ×8 at 0.3300 0.4348 0.3340; neighbours 1 Li at 1.95 Å, 3 V at 2.11–2.16 Å
F ×8 at 0.3441 0.4307 0.9904; neighbours 1 Li at 1.84 Å, 2 V at 2.04–2.08 Å
F ×8 at 0.9993 0.3260 0.3361; neighbours 1 Li at 1.94 Å, 3 V at 2.11–2.18 Å
F ×8 at 0.9913 0.3225 0.0052; neighbours 1 Li at 1.85 Å, 2 V at 2.02–2.06 Å
F ×8 at 0.1282 0.3055 0.6795; neighbours 2 Li at 1.77–1.85 Å, 1 V at 2.03 Å
Volume 59.2 Å³ per formula unit, formation energy -343 kcal/mol

---

### LiScRh2
Space group Fm-3m (No. 225), 16 atoms in the conventional cell
Cell: a = 6.116 Å
Li ×4 at 0.0000 0.0000 0.0000; neighbours 8 Rh at 2.65 Å, 6 Sc at 3.06 Å
Sc ×4 at 0.0000 0.0000 0.5000; neighbours 8 Rh at 2.65 Å, 6 Li at 3.06 Å
Rh ×8 at 0.2500 0.7500 0.2500; neighbours 4 Li at 2.65 Å, 4 Sc at 2.65 Å, 6 Rh at 3.06 Å
Volume 57.2 Å³ per formula unit, formation energy -49 kcal/mol